Reactions of solids, 0 K (computed, from a machine-learned potential)

2 CsBr + MgI2 -> 2 CsI + MgBr2   -0.42 ± 0.05 eV
2 Ag3N + 3 CdI2 -> 6 AgI + Cd3N2   -1.72 ± 0.6 eV


Isostructural Cs3MBr5, M = Mn, Fe, Co and Zn, I4/mcm (No. 140) (±0.03 eV per atom)

compound  a (Å)  c (Å)   volume per formula unit (Å³)  energy of formation (eV per formula unit)
Cs3MnBr5  9.420  15.427  342.2                         -16.69
Cs3FeBr5  9.429  15.219  338.3                         -15.19
Cs3CoBr5  9.433  15.081  335.5                         -15.00
Cs3ZnBr5  9.444  15.037  335.3                         -16.33


Crystal structures of Cs2AgBiBr6 (±1.5 kcal/mol)

a) P-1, 343.3 Å³ per formula unit, relative energy 1.4 kcal/mol
   Cs: 12 Br at 3.85–4.10 Å
   Ag: 6 Br at 2.86 Å
   Bi: 6 Br at 2.84 Å
   Br: 1 Bi at 2.84 Å, 1 Ag at 2.87 Å, 4 Cs at 3.85–4.10 Å
   Br: 1 Bi at 2.84 Å, 1 Ag at 2.87 Å, 4 Cs at 3.85–3.98 Å
   Br: 1 Bi at 2.85 Å, 1 Ag at 2.86 Å, 4 Cs at 3.85–4.00 Å
b) Fm-3m, 349.2 Å³ per formula unit, relative energy 0.0 kcal/mol
   Cs: 12 Br at 3.95 Å
   Ag: 6 Br at 2.77 Å
   Bi: 6 Br at 2.82 Å
   Br: 1 Ag at 2.77 Å, 1 Bi at 2.82 Å, 4 Cs at 3.95 Å


Crystal structures of CsInBr3 (±0.8 kcal/mol)

1) Pm-3m, 175.4 Å³ per formula unit, energy above the lowest 4.2 kcal/mol; a = 5.598 Å
   Cs (0.500, 0.500, 0.500): 12 Br at 3.96 Å
   In (0.000, 0.000, 0.000): 6 Br at 2.80 Å
   Br (0.000, 0.500, 0.000): 2 In at 2.80 Å, 4 Cs at 3.96 Å
2) Fm-3m, 184.2 Å³ per formula unit, energy above the lowest 0.0 kcal/mol; a = 11.379 Å
   Cs (0.250, 0.750, 0.250): 12 Br at 4.03 Å
   In (0.500, 0.000, 0.000): 6 Br at 3.03 Å
   In (0.500, 0.000, 0.500): 6 Br at 2.66 Å
   Br (0.234, 0.000, 0.000): 2 In at 2.66–3.03 Å, 4 Cs at 4.03 Å


Relaxed crystal structures (±3 kJ/mol per atom)

Cs2RbYBr6
Space group Fm-3m (No. 225), 40 atoms in the conventional cell
Cell: a = 11.836 Å
Cs ×8 at 0.7500 0.2500 0.2500
Rb ×4 at 0.5000 0.5000 0.5000
Y ×4 at 0.5000 0.0000 0.5000
Br ×24 at 0.2327 0.0000 0.0000
Volume 414.5 Å³ per formula unit, formation energy -2041 kJ/mol

CsReBr4
Space group Pbca (No. 61), 48 atoms in the conventional cell
Cell: a = 10.343 Å, b = 12.212 Å, c = 12.663 Å
Cs ×8 at 0.3126 0.2080 0.8604
Re ×8 at 0.5597 0.5134 0.9280
Br ×8 at 0.5383 0.7129 0.8956
Br ×8 at 0.4112 0.4918 0.7755
Br ×8 at 0.2797 0.5500 0.5036
Br ×8 at 0.1390 0.3291 0.6192
Volume 199.9 Å³ per formula unit, formation energy -552 kJ/mol

CsRe3S4Br2
Space group P2_1/c (No. 14), 40 atoms in the conventional cell
Cell: a = 6.343 Å, b = 18.354 Å, c = 9.755 Å, β = 114.38 °
Cs ×4 at 0.4430 0.6928 0.4321
Re ×4 at 0.7209 0.4937 0.9263
Re ×4 at 0.6772 0.0579 0.6607
Re ×4 at 0.6398 0.5827 0.1053
S ×4 at 0.7408 0.3660 0.9806
S ×4 at 0.3280 0.1219 0.6204
S ×4 at 0.4116 0.0279 0.1856
S ×4 at 0.0016 0.5182 0.1922
Br ×4 at 0.9165 0.3612 0.3800
Br ×4 at 0.8213 0.7005 0.2408
Volume 258.6 Å³ per formula unit, formation energy -871 kJ/mol


Crystal structures of Cs2MgMnV2Br2O6 (±9 kJ/mol)

1) P1, 272.3 Å³ per formula unit, relative energy 0.0 kJ/mol
   Cs: 7 to 8 O at 3.07–4.04 Å, 4 Br at 3.31–4.45 Å
   Mg: 4 O at 2.00–2.16 Å, 2 Br at 2.86–2.88 Å
   Mn: 2 O at 1.99–2.00 Å, 3 Br at 2.57–3.23 Å
   V: 4 O at 1.63–1.96 Å
   Br: 1 to 2 Mn at 2.57–3.23 Å, 1 Mg at 2.86–2.88 Å, 4 Cs at 3.31–4.45 Å
   O: 1 to 2 V at 1.63–1.96 Å, 0 to 1 Mg at 2.00–2.16 Å, 2 to 3 Cs at 3.07–4.04 Å, 0 to 1 Mn at 1.99–2.00 Å
2) Cm, 302.6 Å³ per formula unit, relative energy 285.1 kJ/mol
   Cs: 7 O at 3.00–3.61 Å, 3 Br at 3.58–4.36 Å
   Mg: 3 Br at 2.56–2.81 Å
   Mn: 2 O at 1.98 Å, 4 Br at 2.73–3.34 Å
   V: 4 O at 1.65–1.91 Å
   Br: 1 to 2 Mg at 2.56–2.81 Å, 2 Mn at 2.73–3.34 Å, 2 to 4 Cs at 3.58–4.36 Å
   O: 1 to 2 V at 1.65–1.91 Å, 2 to 3 Cs at 3.00–3.61 Å, 0 to 1 Mn at 1.98 Å